## Relaxed crystal structures (calculated, ±0.05 eV/atom)

AuH6C3NO
Space group P-1 (No. 2), 72 atoms in the conventional cell
Cell: a = 7.955 Å, b = 9.841 Å, c = 10.415 Å, α = 65.06 °, β = 72.20 °, γ = 73.98 °
H ×2 at 0.6048 0.8963 0.8825; neighbours 1 C at 1.09 Å
H ×2 at 0.6146 0.6996 0.9251; neighbours 1 C at 1.09 Å
H ×2 at 0.4489 0.8367 0.8325; neighbours 1 C at 1.09 Å
H ×2 at 0.8083 0.0221 0.5584; neighbours 1 C at 1.09 Å
H ×2 at 0.5719 0.0392 0.6212; neighbours 1 C at 1.09 Å
H ×2 at 0.6841 0.9397 0.5013; neighbours 1 C at 1.09 Å
H ×2 at 0.9047 0.6803 0.7909; neighbours 1 C at 1.09 Å
H ×2 at 0.9207 0.7668 0.6002; neighbours 1 C at 1.09 Å
H ×2 at 0.7631 0.6421 0.7099; neighbours 1 C at 1.09 Å
H ×2 at 0.3477 0.4262 0.5630; neighbours 1 C at 1.09 Å
H ×2 at 0.3480 0.2394 0.5795; neighbours 1 C at 1.08 Å
H ×2 at 0.1703 0.3895 0.5209; neighbours 1 C at 1.09 Å
H ×2 at 0.5520 0.4256 0.3320; neighbours 1 C at 1.09 Å
H ×2 at 0.6541 0.5581 0.1671; neighbours 1 C at 1.09 Å
H ×2 at 0.4935 0.4664 0.1664; neighbours 1 C at 1.09 Å
H ×2 at 0.3714 0.7246 0.3200; neighbours 1 C at 1.09 Å
H ×2 at 0.1438 0.7281 0.4149; neighbours 1 C at 1.09 Å
H ×2 at 0.2314 0.6359 0.2883; neighbours 1 C at 1.09 Å
Au ×2 at 0.2188 0.0959 0.9035; neighbours 1 C at 1.99 Å, 1 N at 2.05 Å
Au ×2 at 0.9672 0.0346 0.2411; neighbours 1 C at 2.00 Å, 1 N at 2.05 Å
Au ×2 at 0.9032 0.3738 0.9813; neighbours 1 C at 1.99 Å, 1 N at 2.05 Å
C ×2 at 0.2745 0.9013 0.0651; neighbours 1 N at 1.30 Å, 1 O at 1.34 Å, 1 Au at 1.99 Å
C ×2 at 0.7698 0.1957 0.2849; neighbours 1 N at 1.30 Å, 1 O at 1.35 Å, 1 Au at 2.00 Å
C ×2 at 0.0473 0.4110 0.7800; neighbours 1 N at 1.30 Å, 1 O at 1.35 Å, 1 Au at 1.99 Å
C ×2 at 0.5260 0.8084 0.9131; neighbours 3 H at 1.09 Å, 1 O at 1.42 Å
C ×2 at 0.6824 0.0348 0.5296; neighbours 3 H at 1.09 Å, 1 O at 1.42 Å
C ×2 at 0.8954 0.6651 0.6958; neighbours 3 H at 1.09 Å, 1 O at 1.42 Å
C ×2 at 0.2636 0.3418 0.5931; neighbours 3 H at 1.08 Å, 1 N at 1.46 Å
C ×2 at 0.6032 0.4515 0.2163; neighbours 3 H at 1.09 Å, 1 N at 1.46 Å
C ×2 at 0.2350 0.7329 0.3120; neighbours 3 H at 1.09 Å, 1 N at 1.46 Å
N ×2 at 0.1815 0.8758 0.1976; neighbours 2 C at 1.30–1.46 Å, 1 Au at 2.05 Å
N ×2 at 0.7469 0.3315 0.1868; neighbours 2 C at 1.30–1.46 Å, 1 Au at 2.05 Å
N ×2 at 0.1664 0.3048 0.7445; neighbours 2 C at 1.30–1.46 Å, 1 Au at 2.05 Å
O ×2 at 0.4104 0.7881 0.0523; neighbours 2 C at 1.34–1.42 Å
O ×2 at 0.6509 0.1757 0.4132; neighbours 2 C at 1.35–1.42 Å
O ×2 at 0.0310 0.5453 0.6683; neighbours 2 C at 1.35–1.42 Å
Volume 115.6 Å³ per formula unit, formation energy -0.125 eV/atom

---

AuH16C12N3S2O4
Space group P-1 (No. 2), 76 atoms in the conventional cell
Cell: a = 5.657 Å, b = 8.956 Å, c = 16.383 Å, α = 103.25 °, β = 96.24 °, γ = 97.78 °
H ×2 at 0.9357 0.9088 0.2889; neighbours 1 N at 1.02 Å
H ×2 at 0.8901 0.9384 0.3949; neighbours 1 N at 1.02 Å
H ×2 at 0.2710 0.7810 0.9351; neighbours 1 N at 1.01 Å
H ×2 at 0.0685 0.6246 0.9461; neighbours 1 N at 1.02 Å
H ×2 at 0.3859 0.3943 0.3512; neighbours 1 C at 1.09 Å
H ×2 at 0.3440 0.5425 0.4404; neighbours 1 C at 1.09 Å
H ×2 at 0.1359 0.3637 0.4070; neighbours 1 C at 1.09 Å
H ×2 at 0.1174 0.3418 0.2200; neighbours 1 C at 1.09 Å
H ×2 at 0.8730 0.3047 0.2772; neighbours 1 C at 1.09 Å
H ×2 at 0.8690 0.4444 0.2146; neighbours 1 C at 1.09 Å
H ×2 at 0.8149 0.5000 0.3967; neighbours 1 C at 1.09 Å
H ×2 at 0.0155 0.6811 0.4301; neighbours 1 C at 1.09 Å
H ×2 at 0.8128 0.6379 0.3325; neighbours 1 C at 1.09 Å
H ×2 at 0.1509 0.6842 0.2578; neighbours 1 C at 1.09 Å
H ×2 at 0.3547 0.7257 0.3554; neighbours 1 C at 1.09 Å
H ×2 at 0.3940 0.5791 0.2659; neighbours 1 C at 1.09 Å
Au ×2 at 0.1164 0.9853 0.1472; neighbours 2 S at 2.28 Å
C ×2 at 0.4100 0.0862 0.3358; neighbours 2 C at 1.42–1.46 Å, 1 S at 1.69 Å
C ×2 at 0.2160 0.0374 0.3766; neighbours 1 N at 1.31 Å, 2 C at 1.42–1.47 Å
C ×2 at 0.6044 0.7754 0.0711; neighbours 2 C at 1.41–1.46 Å, 1 S at 1.69 Å
C ×2 at 0.3812 0.6866 0.0292; neighbours 1 N at 1.32 Å, 2 C at 1.41–1.47 Å
C ×2 at 0.5546 0.1710 0.4166; neighbours 1 O at 1.23 Å, 2 C at 1.46–1.50 Å
C ×2 at 0.3525 0.1159 0.4608; neighbours 1 O at 1.22 Å, 2 C at 1.47–1.50 Å
C ×2 at 0.6120 0.6890 0.1366; neighbours 1 O at 1.22 Å, 2 C at 1.46–1.52 Å
C ×2 at 0.3751 0.5901 0.0909; neighbours 1 O at 1.22 Å, 2 C at 1.47–1.52 Å
C ×2 at 0.2553 0.4492 0.3865; neighbours 3 H at 1.09 Å, 1 N at 1.49 Å
C ×2 at 0.9816 0.3921 0.2544; neighbours 3 H at 1.09 Å, 1 N at 1.49 Å
C ×2 at 0.9222 0.5906 0.3757; neighbours 3 H at 1.09 Å, 1 N at 1.49 Å
C ×2 at 0.2635 0.6363 0.3000; neighbours 3 H at 1.09 Å, 1 N at 1.49 Å
S ×2 at 0.4738 0.0658 0.2356; neighbours 1 C at 1.69 Å, 1 Au at 2.28 Å
S ×2 at 0.7792 0.9247 0.0481; neighbours 1 C at 1.69 Å, 1 Au at 2.28 Å
N ×2 at 0.9980 0.9567 0.3512; neighbours 2 H at 1.02 Å, 1 C at 1.31 Å
N ×2 at 0.2367 0.6896 0.9611; neighbours 2 H at 1.01 Å, 1 C at 1.32 Å
N ×2 at 0.1059 0.5174 0.3290; neighbours 4 C at 1.49 Å
O ×2 at 0.7502 0.2567 0.4387; neighbours 1 C at 1.23 Å
O ×2 at 0.3171 0.1315 0.5345; neighbours 1 C at 1.22 Å
O ×2 at 0.7478 0.6962 0.2014; neighbours 1 C at 1.22 Å
O ×2 at 0.2378 0.4803 0.1007; neighbours 1 C at 1.22 Å
Volume 396.1 Å³ per formula unit, formation energy -0.206 eV/atom

---

AuH24C16N3S2O4
Space group P-1 (No. 2), 100 atoms in the conventional cell
Cell: a = 9.825 Å, b = 10.451 Å, c = 10.581 Å, α = 110.49 °, β = 100.99 °, γ = 99.26 °
H ×2 at 0.0362 0.6795 0.3859; neighbours 1 C at 1.08 Å
H ×2 at 0.1625 0.7684 0.5524; neighbours 1 C at 1.09 Å
H ×2 at 0.0189 0.6274 0.5260; neighbours 1 C at 1.09 Å
H ×2 at 0.9071 0.9483 0.7137; neighbours 1 C at 1.09 Å
H ×2 at 0.9519 0.7955 0.7295; neighbours 1 C at 1.09 Å
H ×2 at 0.0888 0.9392 0.7470; neighbours 1 C at 1.09 Å
H ×2 at 0.4760 0.8719 0.4554; neighbours 1 C at 1.09 Å
H ×2 at 0.3354 0.7317 0.4362; neighbours 1 C at 1.09 Å
H ×2 at 0.4713 0.8198 0.5973; neighbours 1 C at 1.09 Å
H ×2 at 0.5836 0.5598 0.2527; neighbours 1 C at 1.08 Å
H ×2 at 0.3976 0.5516 0.2318; neighbours 1 C at 1.09 Å
H ×2 at 0.5169 0.7049 0.2428; neighbours 1 C at 1.09 Å
H ×2 at 0.6652 0.4232 0.9985; neighbours 1 C at 1.09 Å
H ×2 at 0.5255 0.2710 0.9633; neighbours 1 C at 1.09 Å
H ×2 at 0.6301 0.3769 0.1385; neighbours 1 C at 1.09 Å
H ×2 at 0.9558 0.2686 0.0856; neighbours 1 C at 1.09 Å
H ×2 at 0.9098 0.4190 0.0645; neighbours 1 C at 1.09 Å
H ×2 at 0.8785 0.3797 0.2083; neighbours 1 C at 1.09 Å
H ×2 at 0.8110 0.1185 0.8535; neighbours 1 C at 1.08 Å
H ×2 at 0.6278 0.1195 0.8021; neighbours 1 C at 1.09 Å
H ×2 at 0.7670 0.2678 0.8288; neighbours 1 C at 1.09 Å
H ×2 at 0.6890 0.1813 0.1702; neighbours 1 C at 1.09 Å
H ×2 at 0.5857 0.0710 0.9956; neighbours 1 C at 1.09 Å
H ×2 at 0.7674 0.0680 0.0505; neighbours 1 C at 1.09 Å
Au ×2 at 0.7641 0.7499 0.9847; neighbours 2 S at 2.29 Å
C ×2 at 0.8371 0.8176 0.3093; neighbours 2 C at 1.42–1.46 Å, 1 S at 1.71 Å
C ×2 at 0.8775 0.8518 0.4556; neighbours 1 N at 1.32 Å, 2 C at 1.42–1.49 Å
C ×2 at 0.6652 0.6707 0.6564; neighbours 2 C at 1.42–1.46 Å, 1 S at 1.70 Å
C ×2 at 0.6174 0.6386 0.5110; neighbours 1 N at 1.32 Å, 2 C at 1.42–1.49 Å
C ×2 at 0.7372 0.9081 0.3231; neighbours 1 O at 1.23 Å, 2 C at 1.46–1.51 Å
C ×2 at 0.7809 0.9489 0.4797; neighbours 1 O at 1.21 Å, 2 C at 1.49–1.51 Å
C ×2 at 0.7513 0.5670 0.6335; neighbours 1 O at 1.22 Å, 2 C at 1.46–1.51 Å
C ×2 at 0.7046 0.5331 0.4783; neighbours 1 O at 1.22 Å, 2 C at 1.49–1.51 Å
C ×2 at 0.0501 0.7168 0.4981; neighbours 3 H at 1.08 Å, 1 N at 1.46 Å
C ×2 at 0.9786 0.8791 0.6925; neighbours 3 H at 1.09 Å, 1 N at 1.46 Å
C ×2 at 0.4490 0.7826 0.4842; neighbours 3 H at 1.09 Å, 1 N at 1.46 Å
C ×2 at 0.5058 0.6200 0.2801; neighbours 3 H at 1.08 Å, 1 N at 1.45 Å
C ×2 at 0.6305 0.3367 0.0291; neighbours 3 H at 1.09 Å, 1 N at 1.49 Å
C ×2 at 0.8807 0.3349 0.0995; neighbours 3 H at 1.09 Å, 1 N at 1.49 Å
C ×2 at 0.7348 0.1836 0.8630; neighbours 3 H at 1.08 Å, 1 N at 1.49 Å
C ×2 at 0.6915 0.1335 0.0617; neighbours 3 H at 1.09 Å, 1 N at 1.49 Å
S ×2 at 0.8868 0.7133 0.1702; neighbours 1 C at 1.71 Å, 1 Au at 2.29 Å
S ×2 at 0.6390 0.7895 0.8022; neighbours 1 C at 1.70 Å, 1 Au at 2.29 Å
N ×2 at 0.9637 0.8166 0.5424; neighbours 3 C at 1.32–1.46 Å
N ×2 at 0.5318 0.6816 0.4316; neighbours 3 C at 1.32–1.46 Å
N ×2 at 0.7348 0.2474 0.0129; neighbours 4 C at 1.49 Å
O ×2 at 0.6529 0.9377 0.2427; neighbours 1 C at 1.23 Å
O ×2 at 0.7522 0.0268 0.5813; neighbours 1 C at 1.21 Å
O ×2 at 0.8287 0.5259 0.7078; neighbours 1 C at 1.22 Å
O ×2 at 0.7295 0.4564 0.3732; neighbours 1 C at 1.22 Å
Volume 484.0 Å³ per formula unit, formation energy -0.171 eV/atom

---

AuH12C4TeNS3
Space group P2_1/c (No. 14), 88 atoms in the conventional cell
Cell: a = 6.580 Å, b = 18.679 Å, c = 8.925 Å, β = 102.20 °
Te ×4 at 0.0023 0.8519 0.8705; neighbours 3 S at 2.29–2.39 Å
H ×4 at 0.8839 0.3812 0.2155; neighbours 1 C at 1.09 Å
H ×4 at 0.6658 0.2052 0.7957; neighbours 1 C at 1.09 Å
H ×4 at 0.2812 0.5461 0.7562; neighbours 1 C at 1.09 Å
H ×4 at 0.2515 0.7150 0.9493; neighbours 1 C at 1.09 Å
H ×4 at 0.5260 0.7203 0.0310; neighbours 1 C at 1.09 Å
H ×4 at 0.5913 0.5639 0.0554; neighbours 1 C at 1.09 Å
H ×4 at 0.3571 0.0504 0.6327; neighbours 1 C at 1.09 Å
H ×4 at 0.6084 0.7941 0.2836; neighbours 1 C at 1.09 Å
H ×4 at 0.4971 0.6339 0.6631; neighbours 1 C at 1.09 Å
H ×4 at 0.2484 0.3747 0.0177; neighbours 1 C at 1.09 Å
H ×4 at 0.7837 0.4404 0.0612; neighbours 1 C at 1.09 Å
H ×4 at 0.6327 0.1559 0.3996; neighbours 1 C at 1.09 Å
Au ×4 at 0.2373 0.0238 0.9378; neighbours 2 S at 2.29 Å
C ×4 at 0.3913 0.8146 0.5005; neighbours 3 H at 1.09 Å, 1 N at 1.49 Å
C ×4 at 0.4709 0.6726 0.7485; neighbours 3 H at 1.09 Å, 1 N at 1.49 Å
C ×4 at 0.7520 0.0857 0.6627; neighbours 3 H at 1.09 Å, 1 N at 1.49 Å
C ×4 at 0.3814 0.4104 0.0479; neighbours 3 H at 1.09 Å, 1 N at 1.49 Å
S ×4 at 0.0556 0.2356 0.3131; neighbours 1 Te at 2.29 Å
S ×4 at 0.8759 0.4479 0.7639; neighbours 1 Au at 2.29 Å, 1 Te at 2.39 Å
S ×4 at 0.3414 0.3930 0.6273; neighbours 1 Au at 2.29 Å, 1 Te at 2.39 Å
N ×4 at 0.5675 0.1331 0.6155; neighbours 4 C at 1.49 Å
Volume 268.0 Å³ per formula unit, formation energy -0.126 eV/atom

---

NaAuH12C4S4O12
Space group P-1 (No. 2), 34 atoms in the conventional cell
Cell: a = 5.352 Å, b = 8.585 Å, c = 9.677 Å, α = 72.85 °, β = 75.48 °, γ = 77.80 °
Na ×1 at 0.0000 0.5000 0.5000; neighbours 6 O at 2.28–2.44 Å
H ×2 at 0.3348 0.1745 0.8928; neighbours 1 C at 1.09 Å
H ×2 at 0.2449 0.0579 0.7918; neighbours 1 C at 1.09 Å
H ×2 at 0.5521 0.9966 0.8510; neighbours 1 C at 1.09 Å
H ×2 at 0.7076 0.4971 0.1384; neighbours 1 C at 1.09 Å
H ×2 at 0.6491 0.3056 0.1254; neighbours 1 C at 1.09 Å
H ×2 at 0.5712 0.3515 0.3017; neighbours 1 C at 1.09 Å
Au ×1 at 0.0000 0.0000 0.5000; neighbours 4 O at 1.98 Å
C ×2 at 0.4062 0.0994 0.8138; neighbours 3 H at 1.09 Å, 1 S at 1.75 Å
C ×2 at 0.7028 0.3674 0.1946; neighbours 3 H at 1.09 Å, 1 S at 1.75 Å
S ×2 at 0.0195 0.2812 0.2205; neighbours 3 O at 1.43–1.55 Å, 1 C at 1.75 Å
S ×2 at 0.5528 0.2255 0.6479; neighbours 3 O at 1.43–1.54 Å, 1 C at 1.75 Å
O ×2 at 0.0054 0.0947 0.2865; neighbours 1 S at 1.55 Å, 1 Au at 1.98 Å
O ×2 at 0.6371 0.1135 0.5404; neighbours 1 S at 1.54 Å, 1 Au at 1.98 Å
O ×2 at 0.7769 0.2761 0.6691; neighbours 1 S at 1.44 Å, 1 Na at 2.44 Å
O ×2 at 0.1929 0.2972 0.0792; neighbours 1 S at 1.43 Å
O ×2 at 0.0831 0.3458 0.3264; neighbours 1 S at 1.44 Å, 1 Na at 2.34 Å
O ×2 at 0.3548 0.3525 0.5929; neighbours 1 S at 1.43 Å, 1 Na at 2.28 Å
Volume 406.7 Å³ per formula unit, formation energy -0.810 eV/atom

---

AuH6C3O2
Space group P2_1/c (No. 14), 96 atoms in the conventional cell
Cell: a = 7.627 Å, b = 10.790 Å, c = 12.246 Å, β = 105.93 °
H ×4 at 0.9091 0.1967 0.3672; neighbours 1 C at 1.09 Å
H ×4 at 0.0979 0.1011 0.3601; neighbours 1 C at 1.09 Å
H ×4 at 0.1096 0.2655 0.3456; neighbours 1 C at 1.09 Å
H ×4 at 0.8438 0.3909 0.1569; neighbours 1 C at 1.09 Å
H ×4 at 0.6553 0.2987 0.0779; neighbours 1 C at 1.09 Å
H ×4 at 0.7081 0.3096 0.2294; neighbours 1 C at 1.09 Å
H ×4 at 0.6426 0.8580 0.3957; neighbours 1 C at 1.09 Å
H ×4 at 0.8360 0.8865 0.3439; neighbours 1 C at 1.09 Å
H ×4 at 0.7805 0.9923 0.4418; neighbours 1 C at 1.09 Å
H ×4 at 0.6035 0.1954 0.3819; neighbours 1 C at 1.09 Å
H ×4 at 0.3772 0.1828 0.2905; neighbours 1 C at 1.09 Å
H ×4 at 0.4536 0.0784 0.4073; neighbours 1 C at 1.09 Å
Au ×4 at 0.9260 0.1592 0.1596; neighbours 2 C at 2.02 Å, 2 O at 2.15 Å
Au ×4 at 0.5733 0.0202 0.2337; neighbours 2 C at 2.01 Å, 2 O at 2.15 Å
C ×4 at 0.9270 0.0330 0.9521; neighbours 2 O at 1.25 Å, 1 C at 1.55 Å
C ×4 at 0.5628 0.9424 0.0073; neighbours 2 O at 1.25 Å, 1 C at 1.55 Å
C ×4 at 0.0205 0.1849 0.3288; neighbours 3 H at 1.09 Å, 1 Au at 2.02 Å
C ×4 at 0.7637 0.3074 0.1567; neighbours 3 H at 1.09 Å, 1 Au at 2.02 Å
C ×4 at 0.7255 0.9294 0.3712; neighbours 3 H at 1.09 Å, 1 Au at 2.02 Å
C ×4 at 0.4934 0.1318 0.3426; neighbours 3 H at 1.09 Å, 1 Au at 2.01 Å
O ×4 at 0.8374 0.1195 0.9802; neighbours 1 C at 1.26 Å, 1 Au at 2.16 Å
O ×4 at 0.0945 0.0033 0.1477; neighbours 1 C at 1.25 Å, 1 Au at 2.15 Å
O ×4 at 0.4217 0.1109 0.0806; neighbours 1 C at 1.25 Å, 1 Au at 2.15 Å
O ×4 at 0.6438 0.9089 0.1065; neighbours 1 C at 1.26 Å, 1 Au at 2.15 Å
Volume 121.1 Å³ per formula unit, formation energy -0.294 eV/atom

---

RbAuH12C4S4O12
Space group P-42_1c (No. 114), 68 atoms in the conventional cell
Cell: a = 9.371 Å, c = 8.836 Å
Rb ×2 at 0.5000 0.5000 0.5000; neighbours 8 O at 2.87–2.97 Å
H ×8 at 0.0761 0.6511 0.7529; neighbours 1 C at 1.09 Å
H ×8 at 0.0665 0.6423 0.9541; neighbours 1 C at 1.09 Å
H ×8 at 0.1561 0.5028 0.8498; neighbours 1 C at 1.09 Å
Au ×2 at 0.5000 0.5000 0.0000; neighbours 4 O at 1.98 Å
C ×8 at 0.1304 0.6159 0.8550; neighbours 3 H at 1.09 Å, 1 S at 1.75 Å
S ×8 at 0.2914 0.7102 0.8645; neighbours 3 O at 1.43–1.55 Å, 1 C at 1.75 Å
O ×8 at 0.3600 0.6581 0.0137; neighbours 1 S at 1.55 Å, 1 Au at 1.98 Å
O ×8 at 0.3800 0.6681 0.7395; neighbours 1 S at 1.44 Å, 1 Rb at 2.87 Å
O ×8 at 0.2617 0.8593 0.8827; neighbours 1 S at 1.43 Å, 1 Rb at 2.97 Å
Volume 388.0 Å³ per formula unit, formation energy -0.824 eV/atom

---

K5Au5C10N10I2O2
Space group P1 (No. 1), 34 atoms in the conventional cell
Cell: a = 7.042 Å, b = 9.494 Å, c = 11.543 Å, α = 96.34 °, β = 107.72 °, γ = 103.45 °
K ×1 at 0.0856 0.5143 0.0171; neighbours 6 N at 2.74–2.94 Å
K ×1 at 0.9965 0.5821 0.6647; neighbours 1 O at 2.77 Å, 7 N at 2.87–3.29 Å, 1 I at 3.92 Å
K ×1 at 0.6901 0.3611 0.2705; neighbours 2 O at 2.67–3.17 Å, 4 N at 2.78–3.25 Å, 1 I at 3.64 Å
K ×1 at 0.5081 0.4378 0.7662; neighbours 7 N at 2.81–3.22 Å, 1 I at 3.98 Å
K ×1 at 0.3307 0.5282 0.3933; neighbours 2 O at 2.67–2.78 Å, 6 N at 2.69–3.46 Å
Au ×1 at 0.0633 0.0077 0.0161; neighbours 2 C at 1.98 Å
Au ×1 at 0.4961 0.9965 0.9526; neighbours 2 C at 1.99 Å, 2 I at 2.69 Å
Au ×1 at 0.9580 0.9851 0.4563; neighbours 2 C at 2.00 Å, 2 I at 3.08–3.13 Å
Au ×1 at 0.6996 0.9954 0.6890; neighbours 2 C at 1.98 Å
Au ×1 at 0.3893 0.0335 0.3945; neighbours 2 C at 1.98 Å
C ×1 at 0.1920 0.2126 0.1124; neighbours 1 N at 1.17 Å, 1 Au at 1.98 Å
C ×1 at 0.9373 0.8012 0.9228; neighbours 1 N at 1.16 Å, 1 Au at 1.98 Å
C ×1 at 0.4055 0.7764 0.9163; neighbours 1 N at 1.16 Å, 1 Au at 1.99 Å
C ×1 at 0.6054 0.2159 0.9892; neighbours 1 N at 1.16 Å, 1 Au at 1.99 Å
C ×1 at 0.0273 0.2061 0.4870; neighbours 1 N at 1.26 Å, 1 O at 1.38 Å, 1 Au at 2.00 Å
C ×1 at 0.8890 0.7635 0.4252; neighbours 1 N at 1.26 Å, 1 O at 1.38 Å, 1 Au at 2.01 Å
C ×1 at 0.5365 0.7844 0.6442; neighbours 1 N at 1.17 Å, 1 Au at 1.98 Å
C ×1 at 0.5129 0.2423 0.4808; neighbours 1 N at 1.17 Å, 1 Au at 1.98 Å
C ×1 at 0.8444 0.2093 0.7482; neighbours 1 N at 1.17 Å, 1 Au at 1.98 Å
C ×1 at 0.2693 0.8294 0.2966; neighbours 1 N at 1.16 Å, 1 Au at 1.98 Å
I ×1 at 0.2350 0.0110 0.7312; neighbours 2 Au at 2.70–3.13 Å, 2 K at 3.92–3.98 Å
I ×1 at 0.7160 0.9871 0.1855; neighbours 2 Au at 2.69–3.08 Å, 1 K at 3.64 Å
N ×1 at 0.2676 0.3321 0.1713; neighbours 1 C at 1.17 Å, 3 K at 2.78–2.85 Å
N ×1 at 0.8663 0.6797 0.8684; neighbours 1 C at 1.16 Å, 3 K at 2.81–2.91 Å
N ×1 at 0.3574 0.6481 0.8950; neighbours 1 C at 1.16 Å, 3 K at 2.86–2.95 Å
N ×1 at 0.6760 0.3436 0.0122; neighbours 1 C at 1.16 Å, 3 K at 2.94–3.04 Å
N ×1 at 0.0873 0.3245 0.5653; neighbours 1 C at 1.26 Å, 3 K at 2.87–3.46 Å
N ×1 at 0.9313 0.6501 0.3844; neighbours 1 C at 1.26 Å, 3 K at 2.80–3.29 Å
N ×1 at 0.4280 0.6656 0.6285; neighbours 1 C at 1.17 Å, 3 K at 2.69–3.12 Å
N ×1 at 0.5872 0.3668 0.5271; neighbours 1 C at 1.17 Å, 4 K at 2.85–3.25 Å
N ×1 at 0.9199 0.3355 0.7862; neighbours 1 C at 1.17 Å, 3 K at 2.74–3.22 Å
N ×1 at 0.2022 0.7109 0.2360; neighbours 1 C at 1.16 Å, 2 K at 2.74 Å
O ×1 at 0.7544 0.6554 0.4550; neighbours 1 C at 1.38 Å, 3 K at 2.77–3.17 Å
O ×1 at 0.0344 0.3071 0.4106; neighbours 1 C at 1.38 Å, 2 K at 2.67 Å
Volume 701.1 Å³ per formula unit, formation energy 0.008 eV/atom